# Relaxed crystal structure (calculated, ±3 kJ/mol per atom)

### Sr3Ca5Co4Fe4O20
Space group P1 (No. 1), 144 atoms in the conventional cell
Cell: a = 10.652 Å, b = 11.066 Å, c = 17.085 Å, α = 108.87 °, β = 108.11 °, γ = 90.04 °
Sr: neighbours 9 O at 2.40–3.30 Å
Ca: neighbours 8 O at 2.28–3.04 Å
Fe: neighbours 4 O at 1.82–1.92 Å
Co: neighbours 6 O at 1.84–2.30 Å
O: neighbours 0 to 2 Co at 1.84–2.30 Å, 0 to 4 Ca at 2.28–3.04 Å, 0 to 4 Sr at 2.40–3.30 Å, 0 to 2 Fe at 1.82–1.92 Å
Volume 449.9 Å³ per formula unit, formation energy -7909 kJ/mol